# Relaxed crystal structures (calculated, ±3 kJ/mol per atom)

Cu4P2O9
Space group Pnma (No. 62), 60 atoms in the conventional cell
Cell: a = 8.081 Å, b = 6.227 Å, c = 13.375 Å
Cu ×4 at 0.1429 0.7500 0.0562; neighbours 5 O at 1.92–2.15 Å
Cu ×4 at 0.4305 0.7500 0.9136; neighbours 5 O at 1.85–2.14 Å
Cu ×8 at 0.6448 0.4940 0.6563; neighbours 5 O at 1.88–2.33 Å
P ×4 at 0.6567 0.2500 0.4183; neighbours 4 O at 1.49–1.56 Å
P ×4 at 0.4971 0.2500 0.8427; neighbours 4 O at 1.53–1.56 Å
O ×4 at 0.1982 0.7500 0.9114; neighbours 4 Cu at 1.88–1.99 Å
O ×8 at 0.8889 0.0485 0.6522; neighbours 1 P at 1.53 Å, 2 Cu at 1.99–2.08 Å
O ×4 at 0.9030 0.7500 0.2432; neighbours 1 P at 1.56 Å, 2 Cu at 1.95 Å
O ×8 at 0.9078 0.9549 0.8655; neighbours 1 P at 1.55 Å, 2 Cu at 1.96–2.15 Å
O ×4 at 0.8795 0.7500 0.4294; neighbours 1 P at 1.53 Å, 2 Cu at 1.92–2.14 Å
O ×4 at 0.8412 0.2500 0.4179; neighbours 1 P at 1.49 Å, 1 Cu at 1.85 Å
O ×4 at 0.5926 0.2500 0.5283; neighbours 1 P at 1.56 Å, 3 Cu at 1.94–2.33 Å
Volume 168.3 Å³ per formula unit, formation energy -2425 kJ/mol

Ba5Y3I19
Space group P1 (No. 1), 54 atoms in the conventional cell
Cell: a = 10.771 Å, b = 14.606 Å, c = 15.899 Å, α = 86.13 °, β = 71.65 °, γ = 80.59 °
Ba ×1 at 0.2735 0.5735 0.4411; neighbours 8 I at 3.42–4.03 Å
Ba ×1 at 0.5655 0.8047 0.2355; neighbours 8 I at 3.36–4.30 Å
Ba ×1 at 0.9031 0.3387 0.7936; neighbours 8 I at 3.35–3.77 Å
Ba ×1 at 0.2074 0.2933 0.1882; neighbours 8 I at 3.35–3.69 Å
Ba ×1 at 0.6714 0.1882 0.3332; neighbours 8 I at 3.49–4.08 Å
Ba ×1 at 0.2769 0.8192 0.6688; neighbours 8 I at 3.49–3.80 Å
Ba ×1 at 0.7870 0.7230 0.8060; neighbours 8 I at 3.32–3.90 Å
Ba ×1 at 0.1208 0.6896 0.1645; neighbours 8 I at 3.45–3.73 Å
Ba ×1 at 0.4378 0.1869 0.7625; neighbours 8 I at 3.37–3.88 Å
Ba ×1 at 0.7366 0.4198 0.5408; neighbours 8 I at 3.38–3.80 Å
Y ×1 at 0.6880 0.4642 0.1534; neighbours 6 I at 2.96–3.13 Å
Y ×1 at 0.2621 0.0147 0.0180; neighbours 6 I at 2.94–3.13 Å
Y ×1 at 0.8657 0.8156 0.4733; neighbours 6 I at 2.92–3.19 Å
Y ×1 at 0.0954 0.1825 0.5280; neighbours 6 I at 2.94–3.09 Å
Y ×1 at 0.8025 0.9855 0.9790; neighbours 6 I at 2.90–3.07 Å
Y ×1 at 0.3404 0.5283 0.8413; neighbours 6 I at 2.95–3.08 Å
I ×1 at 0.5364 0.3172 0.1365; neighbours 1 Y at 2.98 Å, 2 Ba at 3.45–4.08 Å
I ×1 at 0.7963 0.5058 0.9615; neighbours 1 Y at 2.96 Å, 2 Ba at 3.53–3.90 Å
I ×1 at 0.1650 0.1567 0.6964; neighbours 1 Y at 2.98 Å, 2 Ba at 3.52–3.57 Å
I ×1 at 0.5892 0.4370 0.3593; neighbours 1 Y at 3.13 Å, 3 Ba at 3.55–3.68 Å
I ×1 at 0.8215 0.6084 0.1980; neighbours 1 Y at 2.97 Å, 2 Ba at 3.49–3.58 Å
I ×1 at 0.4458 0.6089 0.1948; neighbours 1 Y at 3.00 Å, 3 Ba at 3.50–3.81 Å
I ×1 at 0.3691 0.8413 0.0925; neighbours 1 Y at 2.94 Å, 2 Ba at 3.52–3.61 Å
I ×1 at 0.7498 0.7893 0.0150; neighbours 1 Y at 3.00 Å, 2 Ba at 3.41–3.44 Å
I ×1 at 0.0864 0.3883 0.5550; neighbours 1 Y at 3.05 Å, 3 Ba at 3.67–3.80 Å
I ×1 at 0.5521 0.0554 0.9338; neighbours 2 Y at 3.01–3.13 Å, 1 Ba at 3.64 Å
I ×1 at 0.0399 0.9028 0.0372; neighbours 2 Y at 3.03 Å, 1 Ba at 3.73 Å
I ×1 at 0.4508 0.7508 0.4520; neighbours 3 Ba at 3.36–3.50 Å
I ×1 at 0.1529 0.7825 0.3493; neighbours 1 Y at 3.08 Å, 3 Ba at 3.45–4.30 Å
I ×1 at 0.1448 0.0676 0.2065; neighbours 1 Y at 2.96 Å, 1 Ba at 3.45 Å
I ×1 at 0.6296 0.0321 0.1698; neighbours 1 Y at 3.07 Å, 2 Ba at 3.52–3.75 Å
I ×1 at 0.7749 0.5332 0.7070; neighbours 3 Ba at 3.32–3.38 Å
I ×1 at 0.0335 0.7254 0.5992; neighbours 1 Y at 3.19 Å, 3 Ba at 3.52–3.63 Å
I ×1 at 0.6353 0.8200 0.6467; neighbours 1 Y at 3.07 Å, 2 Ba at 3.53–3.77 Å
I ×1 at 0.8931 0.3052 0.1635; neighbours 1 Y at 2.97 Å, 2 Ba at 3.50–3.54 Å
I ×1 at 0.1513 0.9792 0.5195; neighbours 1 Y at 2.94 Å, 1 Ba at 3.63 Å
I ×1 at 0.7713 0.0203 0.4780; neighbours 1 Y at 3.00 Å, 1 Ba at 3.52 Å
I ×1 at 0.1084 0.6786 0.8415; neighbours 1 Y at 3.04 Å, 2 Ba at 3.52–3.63 Å
I ×1 at 0.3337 0.1945 0.3672; neighbours 1 Y at 3.02 Å, 2 Ba at 3.49–3.64 Å
I ×1 at 0.9445 0.2519 0.3948; neighbours 1 Y at 3.08 Å, 3 Ba at 3.48–3.69 Å
I ×1 at 0.1346 0.4909 0.3011; neighbours 3 Ba at 3.35–3.52 Å
I ×1 at 0.3245 0.9658 0.8244; neighbours 1 Y at 3.05 Å, 2 Ba at 3.58–3.60 Å
I ×1 at 0.9267 0.9334 0.7877; neighbours 1 Y at 3.01 Å, 2 Ba at 3.59–3.80 Å
I ×1 at 0.8113 0.2047 0.6581; neighbours 1 Y at 3.09 Å, 3 Ba at 3.46–3.88 Å
I ×1 at 0.5117 0.2689 0.5520; neighbours 3 Ba at 3.37–3.55 Å
I ×1 at 0.8184 0.6286 0.4531; neighbours 1 Y at 2.92 Å, 1 Ba at 3.40 Å
I ×1 at 0.2194 0.2162 0.9767; neighbours 1 Y at 2.96 Å, 2 Ba at 3.48–3.58 Å
I ×1 at 0.8765 0.1698 0.9544; neighbours 1 Y at 2.90 Å, 1 Ba at 3.41 Å
I ×1 at 0.5410 0.3596 0.8540; neighbours 1 Y at 3.04 Å, 2 Ba at 3.49–3.68 Å
I ×1 at 0.2030 0.3936 0.7836; neighbours 1 Y at 2.99 Å, 2 Ba at 3.41–3.57 Å
I ×1 at 0.4309 0.5700 0.6406; neighbours 1 Y at 3.08 Å, 3 Ba at 3.60–4.03 Å
I ×1 at 0.8365 0.8479 0.2884; neighbours 1 Y at 3.05 Å, 2 Ba at 3.44–3.62 Å
I ×1 at 0.1984 0.4919 0.0342; neighbours 1 Y at 3.02 Å, 2 Ba at 3.50–3.68 Å
I ×1 at 0.4575 0.6784 0.8891; neighbours 1 Y at 2.95 Å, 1 Ba at 3.53 Å
Volume 1171.0 Å³ per formula unit, formation energy -4735 kJ/mol